Bond lengths by coordination number (computed, from a machine-learned potential)

bond: Li–N, Na–N, K–N, Rb–N, Cs–N
neighbours: 4, 4, 4, 4, 4
average length, median (Å): 2.10, 2.50, 2.91, 3.04, 3.12
average length, middle 80% (Å): 2.04–2.19, 2.39–2.63, 2.78–2.97, 2.88–3.16, 2.93–3.30
crystals: 199, 70, 20, 11, 13
example: Li6FeN4, Na3NiN2, K6MoN4, Rb6MoN4, Cs3BN2

---

Solid-state reactions, energies at 0 K

Li3N + GaI3 = 3 LiI + GaN   -133 ± 6 kcal/mol
3 CsF + ScCl3 = 3 CsCl + ScF3   -88 ± 1.7 kcal/mol
3 Ag2Te + 2 YI3 = 6 AgI + Y2Te3   42 ± 12 kcal/mol
2 BeF2 + ZrSe2 = 2 BeSe + ZrF4   44 ± 6 kcal/mol
3 CdI2 + 2 LaBr3 = 3 CdBr2 + 2 LaI3   30 ± 3 kcal/mol
3 Rb2O + Al2Te3 = 3 Rb2Te + Al2O3   -349 ± 10 kcal/mol
3 SrI2 + Al2O3 = 3 SrO + 2 AlI3   240 ± 5 kcal/mol
2 RbF + MgBr2 = 2 RbBr + MgF2   -66 ± 1.2 kcal/mol

---

Li7AN4 (Pa-3), A = V, Nb and Ta (±5 kJ/mol per atom)

{"compound": "Li7VN4", "a (Å)": "9.510", "A–N distance (Å)": "1.81", "formation energy (kJ/mol)": "-955"}
{"compound": "Li7NbN4", "a (Å)": "9.752", "A–N distance (Å)": "1.94", "formation energy (kJ/mol)": "-956"}
{"compound": "Li7TaN4", "a (Å)": "9.753", "A–N distance (Å)": "1.94", "formation energy (kJ/mol)": "-1008"}

---

Lowest-energy products of mixtures of solids, 0 K

Li3N + Ca3N2 ⟶ 3 LiCaN
Formation energies (eV): Li3N -1.739; Ca3N2 -4.216; LiCaN -2.141.
ΔE = 3×(-2.141) − 1×(-1.739) − 1×(-4.216) ≈ -0.47 ± 0.3 eV

OsCl4 + 4 Li ⟶ Os + 4 LiCl
Formation energies (eV): OsCl4 -2.4941; Li 0.0000; Os 0.0000; LiCl -4.2497.
ΔE = 1×(0.0000) + 4×(-4.2497) − 1×(-2.4941) − 4×(0.0000) ≈ -14.50 ± 0.18 eV

---

LiN6O6 polymorphs (±8 kJ/mol)

A) Cc, 153.2 Å³ per formula unit, relative energy 624.0 kJ/mol
   Li: 3 O at 1.87–2.08 Å, 1 N at 2.00 Å
   N: 0 to 2 O at 1.19–1.29 Å, 1 to 2 N at 1.32–1.51 Å, 0 to 1 Li at 2.00 Å
   O: 1 N at 1.19–1.29 Å, 0 to 1 Li at 1.87–2.08 Å
B) P-1, 191.1 Å³ per formula unit, relative energy 0.0 kJ/mol
   Li: 4 O at 1.95 Å, 2 N at 2.44 Å
   N: 0 to 2 O at 1.18 Å, 0 to 1 N at 1.09 Å, 0 to 1 Li at 2.44 Å
   O: 0 to 1 N at 1.18 Å, 0 to 1 O at 1.35 Å, 0 to 2 Li at 1.95 Å

---

Li3N polymorphs (±3 kJ/mol)

a) P6/mmm, 43.6 Å³ per formula unit, energy above the lowest 0.0 kJ/mol; a = 3.612 Å, c = 3.855 Å
   Li (0.000, 0.000, 0.500): 2 N at 1.93 Å
   Li (0.333, 0.667, 0.000): 3 N at 2.09 Å
   N (0.000, 0.000, 0.000): 8 Li at 1.93–2.09 Å
b) P6_3/mmc, 33.7 Å³ per formula unit, energy above the lowest 0.4 kJ/mol; a = 3.524 Å, c = 6.269 Å
   Li (0.000, 0.000, 0.250): 3 N at 2.03 Å
   Li (0.333, 0.667, 0.578): 4 N at 2.06–2.30 Å
   N (0.333, 0.667, 0.250): 11 Li at 2.03–2.30 Å

---

Li3LN2 (Ia-3), L = Ti, V, Cr and Co (±0.05 eV per atom)

| compound | a (Å) | L–N distance (Å) | energy of formation (eV per formula unit) |
| --- | --- | --- | --- |
| Li3TiN2 | 9.656 | 1.98 | -5.14 |
| Li3VN2 | 9.548 | 1.93 | -3.99 |
| Li3CrN2 | 9.498 | 1.91 | -3.12 |
| Li3CoN2 | 9.445 | 1.90 | -1.86 |

---

Li3ZN2 (Ia-3), Z = Sc, Mn, Ni and Cu (±1.2 kcal/mol per atom)

| compound | a (Å) | Z–N distance (Å) | formation energy (kcal/mol) |
| --- | --- | --- | --- |
| Li3ScN2 | 9.981 | 2.11 | -141 |
| Li3MnN2 | 9.574 | 1.95 | -70 |
| Li3NiN2 | 9.440 | 1.92 | -30 |
| Li3CuN2 | 9.528 | 1.97 | -6 |